Relaxed crystal structure (calculated, from a machine-learned potential, ±5 kJ/mol per atom)

Mg7Sn
Space group P-6m2 (No. 187), 8 atoms in the conventional cell
Cell: a = 6.342 Å, c = 5.170 Å
Mg ×3 at 0.8325 0.6651 0.0000; neighbours 10 Mg at 3.16–3.19 Å, 2 Sn at 3.17 Å
Mg ×3 at 0.6697 0.8348 0.5000; neighbours 10 Mg at 3.14–3.20 Å, 2 Sn at 3.18 Å
Mg ×1 at 0.6667 0.3333 0.5000; neighbours 12 Mg at 3.16 Å
Sn ×1 at 0.3333 0.6667 0.0000; neighbours 12 Mg at 3.17 Å
Volume 180.1 Å³ per formula unit, formation energy -41 kJ/mol